## Reactions of solids, 0 K (calculated, from a machine-learned potential)

2 NaCl + CdF2 ⟶ 2 NaF + CdCl2   −16 ± 5 kJ/mol
6 SrBr2 + Zr3N4 ⟶ 2 Sr3N2 + 3 ZrBr4   2735 ± 80 kJ/mol
Al2S3 + 2 ScN ⟶ 2 AlN + Sc2S3   −235 ± 30 kJ/mol
3 KBr + GaF3 ⟶ 3 KF + GaBr3   218 ± 7 kJ/mol


## Mixtures of solids and their lowest-energy products at 0 K

NaCl + NiCl2: no products of lower energy found
PtO2 + 2 Mg → Pt + 2 MgO   -1042 ± 10 kJ/mol
AcCl3 + Tl: no products of lower energy found
3 Hg2F2 + 2 Sc → 6 Hg + 2 ScF3   -1841 ± 30 kJ/mol
ScBr3 + WBr4: no products of lower energy found
HoF3 + Pu: no products of lower energy found
HgCl2 + Mn → Hg + MnCl2   -264 ± 8 kJ/mol
Cs2Se + Lu: no products of lower energy found
EuBr3 + Os: no products of lower energy found
Yb2Se3 + Dy → DySe + 2 YbSe   -291 ± 20 kJ/mol


## Crystal structures of NaCl (±7 meV/atom)

1) P6_3/mmc, 44.6 Å³ per formula unit, energy above the lowest 70 meV/atom
   Na: 6 Cl at 2.82 Å
   Cl: 6 Na at 2.82 Å
2) Fm-3m, 43.4 Å³ per formula unit, energy above the lowest 0 meV/atom
   Na: 6 Cl at 2.79 Å
   Cl: 6 Na at 2.79 Å
3) Pm-3m, 40.8 Å³ per formula unit, energy above the lowest 163 meV/atom
   Na: 8 Cl at 2.98 Å
   Cl: 8 Na at 2.98 Å